Crystal structures (calculated, machine-learned potential, ±0.05 eV/atom)

### Ca2Cd3Cl10O18
Space group P-1 (No. 2), 33 atoms in the conventional cell
Cell: a = 8.684 Å, b = 8.890 Å, c = 9.744 Å, α = 84.57 °, β = 71.97 °, γ = 80.64 °
Ca ×2; neighbours 6 O at 2.23–3.01 Å, 5 Cl at 2.89–3.48 Å
Cd ×1; neighbours 4 Cl at 2.44–2.64 Å
Cd ×2; neighbours 1 O at 2.22 Å, 5 Cl at 2.56–2.82 Å
Cl ×2; neighbours 1 O at 1.66 Å, 1 Cd at 2.63 Å, 1 Ca at 3.12 Å
Cl ×2; neighbours 1 O at 1.66 Å, 1 Cd at 2.70 Å, 2 Ca at 3.44–3.48 Å
Cl ×2; neighbours 2 Cd at 2.44–2.59 Å
Cl ×2; neighbours 2 Cd at 2.56–2.64 Å, 1 Ca at 2.89 Å
Cl ×2; neighbours 1 O at 1.67 Å, 1 Cd at 2.82 Å, 1 Ca at 3.47 Å
O ×2; neighbours 1 O at 1.21 Å, 1 Ca at 3.01 Å
O ×2; neighbours 1 Cl at 1.67 Å, 1 Cd at 2.22 Å, 1 Ca at 2.34 Å
O ×2; neighbours 1 O at 1.20 Å
O ×2; neighbours 1 Cl at 1.66 Å, 2 Ca at 2.29–2.31 Å
O ×2; neighbours 1 Cl at 1.66 Å, 1 Ca at 2.23 Å
O ×2; neighbours 1 O at 1.20 Å, 1 Ca at 2.82 Å
O ×2; neighbours 1 O at 1.21 Å
O ×2; neighbours 1 O at 1.21 Å
O ×2; neighbours 1 O at 1.21 Å
Volume 705.0 Å³ per formula unit, formation energy -0.672 eV/atom

### CaFe3HSi2O9
Space group P2_1/c (No. 14), 64 atoms in the conventional cell
Cell: a = 5.852 Å, b = 8.764 Å, c = 12.907 Å, β = 90.35 °
Ca ×4; neighbours 7 O at 2.30–2.45 Å
Fe ×4; neighbours 6 O at 1.94–2.09 Å
Fe ×4; neighbours 6 O at 2.02–2.23 Å
Fe ×4; neighbours 6 O at 1.96–2.29 Å
Si ×4; neighbours 4 O at 1.60–1.65 Å
Si ×4; neighbours 4 O at 1.63–1.65 Å
H ×4; neighbours 1 O at 0.98 Å
O ×4; neighbours 5 Fe at 1.99–2.23 Å
O ×4; neighbours 1 Si at 1.64 Å, 2 Fe at 2.02–2.24 Å, 1 Ca at 2.41 Å
O ×4; neighbours 1 Si at 1.63 Å, 2 Fe at 2.05–2.20 Å, 1 Ca at 2.38 Å
O ×4; neighbours 1 Si at 1.64 Å, 2 Fe at 2.05–2.15 Å, 1 Ca at 2.40 Å
O ×4; neighbours 1 Si at 1.63 Å, 2 Fe at 2.09–2.29 Å, 1 Ca at 2.45 Å
O ×4; neighbours 1 Si at 1.63 Å, 2 Fe at 2.11–2.26 Å, 1 Ca at 2.43 Å
O ×4; neighbours 2 Si at 1.65 Å, 1 Ca at 2.40 Å
O ×4; neighbours 1 Si at 1.60 Å, 1 Fe at 1.96 Å
O ×4; neighbours 1 H at 0.98 Å, 2 Fe at 1.94–2.02 Å, 1 Ca at 2.30 Å
Volume 165.5 Å³ per formula unit, formation energy -2.428 eV/atom

### B4N2O11
Space group P2_1 (No. 4), 34 atoms in the conventional cell
Cell: a = 7.429 Å, b = 7.642 Å, c = 8.701 Å, β = 106.42 °
B ×2; neighbours 3 O at 1.36 Å
B ×2; neighbours 3 O at 1.35–1.38 Å
B ×2; neighbours 3 O at 1.35–1.39 Å
B ×2; neighbours 3 O at 1.35–1.37 Å
N ×2; neighbours 2 O at 1.37 Å
N ×2; neighbours 2 O at 1.14–1.56 Å
O ×2; neighbours 1 B at 1.36 Å, 1 N at 1.56 Å
O ×2; neighbours 1 N at 1.38 Å, 1 B at 1.38 Å
O ×2; neighbours 1 N at 1.37 Å, 1 B at 1.39 Å
O ×2; neighbours 1 B at 1.37 Å
O ×2; neighbours 1 N at 1.14 Å
O ×2; neighbours 2 B at 1.35 Å
O ×2; neighbours 2 B at 1.35–1.37 Å
O ×2; neighbours 2 B at 1.35 Å
O ×2; neighbours 2 B at 1.35 Å
O ×2; neighbours 1 O at 1.20 Å
O ×2; neighbours 1 O at 1.20 Å
Volume 236.9 Å³ per formula unit, formation energy -1.261 eV/atom

Crystal structures (±0.05 eV per atom)

Fe3P2O9
Space group P1 (No. 1), 56 atoms in the conventional cell
Cell: a = 8.099 Å, b = 8.577 Å, c = 9.815 Å, α = 90.37 °, β = 90.51 °, γ = 110.88 °
Fe ×1 at 0.9187 0.4726 0.3836; neighbours 6 O at 1.82–2.40 Å, 1 Fe at 2.55 Å
Fe ×1 at 0.5993 0.0342 0.8914; neighbours 6 O at 1.83–2.29 Å, 1 Fe at 2.58 Å
Fe ×1 at 0.0804 0.5207 0.6131; neighbours 6 O at 1.82–2.39 Å, 1 Fe at 2.55 Å
Fe ×1 at 0.4014 0.9712 0.1035; neighbours 6 O at 1.83–2.25 Å, 1 Fe at 2.58 Å
Fe ×1 at 0.1369 0.0540 0.6273; neighbours 5 O at 1.93–2.15 Å
Fe ×1 at 0.3627 0.4494 0.1237; neighbours 5 O at 1.93–2.13 Å
Fe ×1 at 0.8807 0.9367 0.3841; neighbours 5 O at 1.88–2.09 Å
Fe ×1 at 0.6205 0.5591 0.8860; neighbours 5 O at 1.88–2.03 Å
Fe ×1 at 0.4888 0.2253 0.3732; neighbours 6 O at 1.99–2.10 Å
Fe ×1 at 0.0127 0.2772 0.8756; neighbours 6 O at 2.06–2.21 Å
Fe ×1 at 0.5079 0.7770 0.6257; neighbours 6 O at 1.99–2.08 Å
Fe ×1 at 0.9901 0.7210 0.1242; neighbours 6 O at 2.06–2.19 Å
P ×1 at 0.2291 0.8366 0.3990; neighbours 4 O at 1.52–1.56 Å
P ×1 at 0.2771 0.6681 0.8939; neighbours 4 O at 1.52–1.57 Å
P ×1 at 0.7748 0.1603 0.5949; neighbours 4 O at 1.52–1.56 Å
P ×1 at 0.7189 0.3355 0.1006; neighbours 4 O at 1.52–1.56 Å
P ×1 at 0.3857 0.3607 0.6695; neighbours 4 O at 1.53–1.56 Å
P ×1 at 0.1228 0.1434 0.1760; neighbours 4 O at 1.52–1.56 Å
P ×1 at 0.6173 0.6437 0.3339; neighbours 4 O at 1.50–1.57 Å
P ×1 at 0.8742 0.8522 0.8282; neighbours 4 O at 1.50–1.58 Å
O ×1 at 0.1243 0.6988 0.3008; neighbours 1 P at 1.52 Å, 2 Fe at 2.08–2.22 Å
O ×1 at 0.3890 0.8027 0.7973; neighbours 1 P at 1.53 Å, 2 Fe at 2.00–2.29 Å
O ×1 at 0.8803 0.2972 0.6937; neighbours 1 P at 1.52 Å, 2 Fe at 2.11–2.18 Å
O ×1 at 0.6038 0.2019 0.1968; neighbours 1 P at 1.53 Å, 2 Fe at 2.02–2.25 Å
O ×1 at 0.2901 0.7709 0.5271; neighbours 1 P at 1.53 Å, 2 Fe at 1.99–2.38 Å
O ×1 at 0.2201 0.7384 0.0198; neighbours 1 P at 1.52 Å, 2 Fe at 2.09–2.16 Å
O ×1 at 0.7124 0.2274 0.4675; neighbours 1 P at 1.53 Å, 2 Fe at 2.02–2.33 Å
O ×1 at 0.7779 0.2640 0.9758; neighbours 1 P at 1.52 Å, 2 Fe at 2.12–2.14 Å
O ×1 at 0.3881 0.9686 0.3302; neighbours 1 P at 1.54 Å, 2 Fe at 2.10–2.23 Å
O ×1 at 0.1163 0.5435 0.8196; neighbours 1 P at 1.53 Å, 2 Fe at 2.04–2.21 Å
O ×1 at 0.6149 0.0315 0.6666; neighbours 1 P at 1.55 Å, 2 Fe at 2.08–2.21 Å
O ×1 at 0.8805 0.4561 0.1777; neighbours 1 P at 1.54 Å, 2 Fe at 2.04–2.19 Å
O ×1 at 0.1059 0.9315 0.4448; neighbours 1 P at 1.56 Å, 2 Fe at 1.93–2.04 Å
O ×1 at 0.3950 0.5673 0.9399; neighbours 1 P at 1.57 Å, 2 Fe at 1.93–2.05 Å
O ×1 at 0.8943 0.0624 0.5497; neighbours 1 P at 1.56 Å, 2 Fe at 1.93–2.13 Å
O ×1 at 0.6057 0.4400 0.0542; neighbours 1 P at 1.56 Å, 2 Fe at 1.93–2.12 Å
O ×1 at 0.3787 0.5297 0.6259; neighbours 1 P at 1.53 Å, 2 Fe at 2.00–2.39 Å
O ×1 at 0.1397 0.9791 0.1320; neighbours 1 P at 1.52 Å, 2 Fe at 2.11–2.16 Å
O ×1 at 0.6232 0.4735 0.3724; neighbours 1 P at 1.53 Å, 2 Fe at 2.02–2.40 Å
O ×1 at 0.8608 0.0186 0.8677; neighbours 1 P at 1.52 Å, 2 Fe at 2.12–2.18 Å
O ×1 at 0.3739 0.2372 0.5496; neighbours 1 P at 1.56 Å, 2 Fe at 1.99–2.15 Å
O ×1 at 0.1340 0.2651 0.0580; neighbours 1 P at 1.55 Å, 2 Fe at 2.06 Å
O ×1 at 0.6421 0.7691 0.4568; neighbours 1 P at 1.57 Å, 2 Fe at 2.00–2.09 Å
O ×1 at 0.8517 0.7286 0.9492; neighbours 1 P at 1.57 Å, 2 Fe at 2.01–2.06 Å
O ×1 at 0.5548 0.3898 0.7521; neighbours 1 P at 1.53 Å, 1 Fe at 1.88 Å
O ×1 at 0.9514 0.1077 0.2542; neighbours 1 P at 1.53 Å, 1 Fe at 1.88 Å
O ×1 at 0.4526 0.6281 0.2553; neighbours 1 P at 1.50 Å, 1 Fe at 1.93 Å
O ×1 at 0.0404 0.8722 0.7522; neighbours 1 P at 1.50 Å, 1 Fe at 1.93 Å
O ×1 at 0.2164 0.2649 0.7474; neighbours 1 P at 1.54 Å, 2 Fe at 2.05–2.12 Å
O ×1 at 0.2896 0.2457 0.2616; neighbours 1 P at 1.56 Å, 2 Fe at 2.00–2.13 Å
O ×1 at 0.7926 0.7433 0.2593; neighbours 1 P at 1.56 Å, 2 Fe at 1.97–2.15 Å
O ×1 at 0.6991 0.7469 0.7490; neighbours 1 P at 1.58 Å, 2 Fe at 2.03 Å
O ×1 at 0.0827 0.3978 0.4574; neighbours 2 Fe at 1.82–1.85 Å
O ×1 at 0.4188 0.0985 0.9481; neighbours 2 Fe at 1.83–1.86 Å
O ×1 at 0.9195 0.5992 0.5376; neighbours 2 Fe at 1.82–1.85 Å
O ×1 at 0.5795 0.9039 0.0452; neighbours 2 Fe at 1.83–1.86 Å
Volume 159.2 Å³ per formula unit, formation energy -28.74 eV per formula unit

LuPtAs
Space group P6_3/mmc (No. 194), 12 atoms in the conventional cell
Cell: a = 4.211 Å, c = 14.679 Å
Lu ×2 at 0.0000 0.0000 0.0000; neighbours 6 As at 2.95 Å, 6 Pt at 3.16 Å, 8 Lu at 3.67–4.21 Å
Lu ×2 at 0.0000 0.0000 0.7500; neighbours 6 Pt at 2.94 Å, 6 As at 3.14 Å, 8 Lu at 3.67–4.21 Å
As ×4 at 0.6667 0.3333 0.3858; neighbours 3 Pt at 2.46 Å, 6 Lu at 2.95–3.14 Å
Pt ×4 at 0.6667 0.3333 0.8622; neighbours 3 As at 2.46 Å, 6 Lu at 2.94–3.16 Å, 1 Pt at 3.29 Å
Volume 56.4 Å³ per formula unit, formation energy -3.71 eV per formula unit

W3C7NCl6O7
Space group Pnma (No. 62), 96 atoms in the conventional cell
Cell: a = 12.061 Å, b = 10.675 Å, c = 13.136 Å
W ×8 at 0.9436 0.3721 0.2827; neighbours 3 O at 2.04–2.23 Å, 1 C at 2.33 Å, 3 Cl at 2.34–2.43 Å, 2 W at 2.60 Å
W ×4 at 0.9576 0.2500 0.1122; neighbours 3 O at 1.98–2.12 Å, 3 Cl at 2.35–2.39 Å, 2 W at 2.60 Å
C ×8 at 0.0956 0.4747 0.1315; neighbours 2 O at 1.24 Å
C ×4 at 0.0355 0.2500 0.4035; neighbours 2 O at 1.21 Å, 2 W at 2.33 Å
C ×8 at 0.6860 0.6642 0.1167; neighbours 1 N at 1.48 Å, 1 C at 1.49 Å
C ×4 at 0.7038 0.7500 0.2046; neighbours 3 C at 1.49 Å
C ×4 at 0.5812 0.7500 0.1913; neighbours 1 N at 1.46 Å, 1 C at 1.49 Å
N ×4 at 0.5972 0.7500 0.0813; neighbours 3 C at 1.46–1.48 Å
Cl ×8 at 0.8164 0.4019 0.1461; neighbours 2 W at 2.38 Å
Cl ×4 at 0.9068 0.2500 0.9398; neighbours 1 W at 2.35 Å
Cl ×4 at 0.7937 0.2500 0.3570; neighbours 2 W at 2.43 Å
Cl ×8 at 0.8683 0.5501 0.3603; neighbours 1 W at 2.34 Å
O ×4 at 0.0607 0.2500 0.2298; neighbours 3 W at 1.98–2.04 Å
O ×8 at 0.0594 0.4960 0.2184; neighbours 1 C at 1.24 Å, 1 W at 2.10 Å
O ×8 at 0.0692 0.3940 0.0681; neighbours 1 C at 1.24 Å, 1 W at 2.12 Å
O ×8 at 0.0567 0.3599 0.4162; neighbours 1 C at 1.21 Å, 1 W at 2.23 Å
Volume 422.8 Å³ per formula unit, formation energy -4.15 eV per formula unit

Gd2HgTl
Space group Fm-3m (No. 225), 16 atoms in the conventional cell
Cell: a = 7.483 Å
Gd ×8 at 0.7500 0.2500 0.2500; neighbours 4 Hg at 3.24 Å, 4 Tl at 3.24 Å, 6 Gd at 3.74 Å
Tl ×4 at 0.5000 0.0000 0.0000; neighbours 8 Gd at 3.24 Å
Hg ×4 at 0.0000 0.0000 0.0000; neighbours 8 Gd at 3.24 Å
Volume 104.8 Å³ per formula unit, formation energy -2.35 eV per formula unit